## Crystal structures (computed, ±5 kJ/mol per atom)

MgMn12O14F10
Space group P1 (No. 1), 37 atoms in the conventional cell
Cell: a = 4.710 Å, b = 5.541 Å, c = 15.042 Å, α = 91.16 °, β = 90.71 °, γ = 91.04 °
Mg ×1; neighbours 4 O at 1.92–2.06 Å, 2 F at 1.94–1.97 Å
Mn ×1; neighbours 3 O at 1.89–2.01 Å, 3 F at 2.03–2.13 Å
Mn ×1; neighbours 3 O at 1.93–1.95 Å, 3 F at 1.94–2.09 Å
Mn ×1; neighbours 4 O at 1.78–2.23 Å, 2 F at 1.98–2.15 Å
Mn ×1; neighbours 4 O at 1.83–2.08 Å, 2 F at 1.95–2.29 Å
Mn ×1; neighbours 4 O at 1.85–2.08 Å, 2 F at 1.95–2.20 Å
Mn ×1; neighbours 3 O at 2.02–2.51 Å, 3 F at 2.04–2.24 Å
Mn ×1; neighbours 4 O at 1.81–1.96 Å, 2 F at 1.96–1.98 Å, 1 Mn at 2.77 Å
Mn ×1; neighbours 3 O at 2.04–2.19 Å, 3 F at 2.06–2.40 Å
Mn ×1; neighbours 4 O at 1.90–2.09 Å, 2 F at 2.08–2.10 Å
Mn ×1; neighbours 4 O at 1.82–2.00 Å, 2 F at 1.93–2.13 Å
Mn ×1; neighbours 3 O at 1.87–1.99 Å, 3 F at 1.94–2.11 Å
Mn ×1; neighbours 4 O at 1.79–1.97 Å, 2 F at 1.94–2.08 Å, 1 Mn at 2.77 Å
O ×1; neighbours 3 Mn at 1.89–2.01 Å
O ×1; neighbours 3 Mn at 1.83–2.05 Å
O ×1; neighbours 3 Mn at 1.78–2.05 Å
O ×1; neighbours 3 Mn at 1.94–1.98 Å, 1 Mg at 1.95 Å
O ×1; neighbours 3 Mn at 1.85–2.01 Å
O ×1; neighbours 3 Mn at 1.84–2.02 Å
O ×1; neighbours 3 Mn at 1.82–2.23 Å, 1 Mg at 2.01 Å
O ×1; neighbours 3 Mn at 1.82–2.08 Å
O ×1; neighbours 4 Mn at 1.79–2.51 Å
O ×1; neighbours 1 Mg at 1.92 Å, 3 Mn at 1.97–2.19 Å
O ×1; neighbours 3 Mn at 1.93–2.09 Å, 1 Mg at 2.06 Å
O ×1; neighbours 3 Mn at 1.90–1.98 Å
O ×1; neighbours 3 Mn at 1.87–2.02 Å
O ×1; neighbours 3 Mn at 1.81–2.07 Å
F ×1; neighbours 3 Mn at 1.94–2.10 Å
F ×1; neighbours 3 Mn at 1.96–2.11 Å
F ×1; neighbours 1 Mg at 1.94 Å, 3 Mn at 2.11–2.19 Å
F ×1; neighbours 3 Mn at 1.94–2.40 Å
F ×1; neighbours 3 Mn at 1.98–2.09 Å
F ×1; neighbours 3 Mn at 1.98–2.20 Å
F ×1; neighbours 3 Mn at 1.94–2.13 Å
F ×1; neighbours 2 Mn at 1.93–2.15 Å, 1 Mg at 1.97 Å
F ×1; neighbours 3 Mn at 1.95–2.24 Å
F ×1; neighbours 3 Mn at 1.95–2.29 Å
Volume 392.4 Å³ per formula unit, formation energy -7977 kJ/mol

Tm6Cr4Al43
Space group P6_3/mcm (No. 193), 106 atoms in the conventional cell
Cell: a = 10.822 Å, c = 17.469 Å
Tm ×12; neighbours 15 Al at 3.02–3.40 Å, 1 Tm at 3.39 Å, 1 Cr at 3.47 Å
Al ×24; neighbours 1 Cr at 2.65 Å, 8 Al at 2.68–3.00 Å, 2 Tm at 3.04–3.26 Å
Al ×12; neighbours 2 Cr at 2.63–2.65 Å, 9 Al at 2.68–2.93 Å, 1 Tm at 3.40 Å
Al ×12; neighbours 9 Al at 2.69–2.92 Å, 1 Cr at 2.78 Å, 2 Tm at 3.21–3.22 Å
Al ×12; neighbours 1 Cr at 2.62 Å, 7 Al at 2.71–2.80 Å, 2 Tm at 3.02 Å
Al ×12; neighbours 6 Al at 2.69–2.81 Å, 4 Tm at 3.04–3.34 Å
Al ×8; neighbours 9 Al at 2.68–2.80 Å, 3 Tm at 3.19 Å
Al ×6; neighbours 2 Cr at 2.51 Å, 10 Al at 2.73–2.87 Å
Cr ×6; neighbours 10 Al at 2.51–2.65 Å, 2 Tm at 3.47 Å
Cr ×2; neighbours 12 Al at 2.63–2.78 Å
Volume 885.9 Å³ per formula unit, formation energy -1435 kJ/mol
Same arrangement of atoms: Er6V4Al43, Ho6V4Al43, Er6Mn4Al43, Tm6W4Al43

K2PdH4N4O10
Space group P-1 (No. 2), 21 atoms in the conventional cell
Cell: a = 6.523 Å, b = 6.805 Å, c = 7.204 Å, α = 116.82 °, β = 103.49 °, γ = 97.37 °
K ×2; neighbours 9 O at 2.71–3.20 Å
H ×2; neighbours 1 O at 0.97 Å
H ×2; neighbours 1 O at 0.96 Å
Pd ×1; neighbours 4 N at 2.02 Å
N ×2; neighbours 2 O at 1.23 Å, 1 Pd at 2.03 Å
N ×2; neighbours 2 O at 1.23 Å, 1 Pd at 2.02 Å
O ×2; neighbours 1 N at 1.24 Å, 1 K at 2.98 Å
O ×2; neighbours 1 N at 1.23 Å, 2 K at 2.82–2.86 Å
O ×2; neighbours 1 N at 1.24 Å, 2 K at 2.84–2.90 Å
O ×2; neighbours 1 N at 1.23 Å, 2 K at 2.71–3.20 Å
O ×2; neighbours 2 H at 0.96 Å, 2 K at 2.74–2.84 Å
Volume 267.3 Å³ per formula unit, formation energy -1639 kJ/mol